## Crystal structures (computed, ±1.2 kcal/mol per atom)

CrFe2Sb
Space group Fm-3m (No. 225), 16 atoms in the conventional cell
Cell: a = 5.976 Å
Cr ×4; neighbours 8 Fe at 2.59 Å, 6 Sb at 2.99 Å
Fe ×8; neighbours 4 Cr at 2.59 Å, 4 Sb at 2.59 Å, 6 Fe at 2.99 Å
Sb ×4; neighbours 8 Fe at 2.59 Å, 6 Cr at 2.99 Å
Volume 53.4 Å³ per formula unit, formation energy 16 kcal/mol

SrCaLaNbO6
Space group F-43m (No. 216), 40 atoms in the conventional cell
Cell: a = 8.250 Å
Sr ×4; neighbours 12 O at 2.92 Å
Ca ×4; neighbours 6 O at 2.17 Å
La ×4; neighbours 12 O at 2.92 Å
Nb ×4; neighbours 6 O at 1.95 Å
O ×24; neighbours 1 Nb at 1.95 Å, 1 Ca at 2.17 Å, 2 Sr at 2.92 Å, 2 La at 2.92 Å
Volume 140.4 Å³ per formula unit, formation energy −739 kcal/mol

Ca10Al6Ge9
Space group R-3m (No. 166), 150 atoms in the conventional cell
Cell: a = 13.845 Å, c = 20.999 Å
Ca ×18; neighbours 6 Ge at 3.00–3.40 Å, 7 Ca at 3.40–4.04 Å, 2 Al at 3.46 Å
Ca ×18; neighbours 6 Ge at 3.03–3.50 Å, 4 Al at 3.46–3.56 Å, 7 Ca at 3.63–4.06 Å
Ca ×18; neighbours 5 Ge at 2.89–3.31 Å, 4 Al at 3.10–3.42 Å, 6 Ca at 3.40–4.04 Å
Ca ×3; neighbours 6 Ge at 3.28 Å, 6 Al at 3.50 Å, 6 Ca at 4.06 Å
Ca ×3; neighbours 6 Ge at 3.30 Å, 6 Al at 3.48 Å, 6 Ca at 4.04 Å
Al ×18; neighbours 4 Ge at 2.52–2.64 Å, 7 Ca at 3.42–3.56 Å
Al ×18; neighbours 3 Ge at 2.51–2.79 Å, 2 Al at 2.96 Å, 5 Ca at 3.10–3.48 Å
Ge ×18; neighbours 3 Al at 2.59–2.79 Å, 6 Ca at 2.89–3.40 Å
Ge ×18; neighbours 2 Al at 2.51 Å, 7 Ca at 3.00–3.50 Å
Ge ×18; neighbours 2 Al at 2.52 Å, 6 Ca at 3.03–3.28 Å
Volume 581.0 Å³ per formula unit, formation energy −328 kcal/mol